Crystal structures (calculated, machine-learned potential, ±1.2 kcal/mol per atom)

K2AgGaI6
Space group Fm-3m (No. 225), 40 atoms in the conventional cell
Cell: a = 11.406 Å
K ×8 at 0.2500 0.7500 0.2500
Ga ×4 at 0.5000 0.0000 0.5000
Ag ×4 at 0.5000 0.5000 0.5000
I ×24 at 0.2424 0.0000 0.0000
Volume 371.0 Å³ per formula unit, formation energy −196 kcal/mol

Ge7N2O15
Space group C2/c (No. 15), 96 atoms in the conventional cell
Cell: a = 13.509 Å, b = 7.228 Å, c = 14.907 Å, β = 93.89 °
Ge ×8 at 0.2430 0.5341 0.1615
Ge ×8 at 0.4870 0.1925 0.3471
Ge ×8 at 0.1836 0.4316 0.3641
Ge ×4 at 0.2500 0.2500 0.0000
N ×8 at 0.4130 0.7153 0.4973
O ×8 at 0.0593 0.4995 0.3447
O ×8 at 0.2544 0.4936 0.2764
O ×4 at 0.5000 0.3220 0.2500
O ×8 at 0.3320 0.6931 0.1348
O ×8 at 0.2317 0.5111 0.4669
O ×8 at 0.1301 0.6411 0.1263
O ×8 at 0.2626 0.3194 0.1157
O ×8 at 0.0310 0.8501 0.4380
Volume 363.1 Å³ per formula unit, formation energy −739 kcal/mol

Na2CaGeP2SO12
Space group Cc (No. 9), 76 atoms in the conventional cell
Cell: a = 14.949 Å, b = 8.215 Å, c = 9.403 Å, β = 126.83 °
Na ×4 at 0.3307 0.8885 0.4023
Na ×4 at 0.2019 0.1877 0.4169
Ca ×4 at 0.0889 0.2281 0.6411
Ge ×4 at 0.4206 0.2268 0.3882
P ×4 at 0.4876 0.0672 0.7402
P ×4 at 0.1737 0.1569 0.0662
S ×4 at 0.3442 0.5440 0.4533
O ×4 at 0.5600 0.9571 0.7259
O ×4 at 0.2706 0.6328 0.2865
O ×4 at 0.6820 0.6229 0.9184
O ×4 at 0.9124 0.5296 0.2784
O ×4 at 0.0702 0.7333 0.5047
O ×4 at 0.9184 0.8350 0.0941
O ×4 at 0.0413 0.2917 0.3661
O ×4 at 0.1745 0.9972 0.6531
O ×4 at 0.2897 0.5617 0.9995
O ×4 at 0.3977 0.1369 0.5420
O ×4 at 0.4296 0.4462 0.4439
O ×4 at 0.2737 0.2644 0.2139
Volume 231.1 Å³ per formula unit, formation energy −1036 kcal/mol

BiPO4
Space group P2_1/c (No. 14), 24 atoms in the conventional cell
Cell: a = 6.608 Å, b = 6.720 Å, c = 8.847 Å, β = 125.53 °
Bi ×4 at 0.7127 0.6154 0.2548
P ×4 at 0.0937 0.6403 0.2224
O ×4 at 0.2895 0.7242 0.4331
O ×4 at 0.5029 0.6877 0.9402
O ×4 at 0.2136 0.0355 0.6965
O ×4 at 0.0483 0.6799 0.5980
Volume 79.9 Å³ per formula unit, formation energy −171 kcal/mol

GdH8C10NO8F12
Space group P-1 (No. 2), 80 atoms in the conventional cell
Cell: a = 8.614 Å, b = 10.024 Å, c = 11.652 Å, α = 105.12 °, β = 100.58 °, γ = 108.47 °
Gd ×2 at 0.2665 0.0517 0.4839
H ×2 at 0.7957 0.8277 0.9105
H ×2 at 0.4766 0.4061 0.3061
H ×2 at 0.3775 0.4756 0.1241
H ×2 at 0.2769 0.3268 0.3020
H ×2 at 0.5744 0.7538 0.8995
H ×2 at 0.3521 0.1398 0.1957
H ×2 at 0.1769 0.4263 0.1561
H ×2 at 0.3626 0.5751 0.2686
C ×2 at 0.3335 0.2184 0.1514
C ×2 at 0.1697 0.3934 0.7950
C ×2 at 0.0288 0.8940 0.6712
C ×2 at 0.3556 0.8049 0.1165
C ×2 at 0.1090 0.2557 0.6751
C ×2 at 0.6200 0.2557 0.4886
C ×2 at 0.8606 0.1190 0.2152
C ×2 at 0.7733 0.3857 0.4871
C ×2 at 0.4187 0.8868 0.2591
C ×2 at 0.6856 0.5331 0.8043
N ×2 at 0.3545 0.3577 0.2486
O ×2 at 0.3556 0.8553 0.4982
O ×2 at 0.7890 0.7499 0.3872
O ×2 at 0.8943 0.0486 0.3945
O ×2 at 0.3486 0.9736 0.2976
O ×2 at 0.9619 0.1662 0.6583
O ×2 at 0.4831 0.2763 0.4775
O ×2 at 0.5281 0.8532 0.3172
O ×2 at 0.8722 0.8526 0.6601
F ×2 at 0.7173 0.1326 0.2329
F ×2 at 0.9110 0.3533 0.4889
F ×2 at 0.8008 0.3014 0.9156
F ×2 at 0.0544 0.7646 0.8143
F ×2 at 0.4573 0.7385 0.0769
F ×2 at 0.7343 0.4215 0.3857
F ×2 at 0.1831 0.0051 0.8821
F ×2 at 0.6529 0.1014 0.9450
F ×2 at 0.1862 0.4924 0.4140
F ×2 at 0.9363 0.5345 0.2078
F ×2 at 0.3265 0.4922 0.8133
F ×2 at 0.1740 0.3500 0.8943
Volume 440.7 Å³ per formula unit, formation energy −1276 kcal/mol

Li2Mn3Fe3O12
Space group P-1 (No. 2), 20 atoms in the conventional cell
Cell: a = 4.994 Å, b = 5.805 Å, c = 7.772 Å, α = 77.06 °, β = 77.67 °, γ = 73.54 °
Li ×1 at 0.5000 0.0000 0.5000
Li ×1 at 0.0000 0.5000 0.0000
Mn ×2 at 0.0002 0.6642 0.3339
Mn ×1 at 0.0000 0.0000 0.0000
Fe ×1 at 0.5000 0.5000 0.5000
Fe ×2 at 0.5065 0.1641 0.8356
O ×2 at 0.7602 0.6432 0.5608
O ×2 at 0.2712 0.7925 0.4091
O ×2 at 0.7480 0.5215 0.2751
O ×2 at 0.2138 0.6896 0.1006
O ×2 at 0.7803 0.9678 0.2392
O ×2 at 0.2460 0.1469 0.0632
Volume 207.9 Å³ per formula unit, formation energy −805 kcal/mol

* * *

Crystal structures (±5 kJ/mol per atom)

### ErMn6Sn4Ge2
Space group P6/mmm (No. 191), 13 atoms in the conventional cell
Cell: a = 5.345 Å, c = 8.672 Å
Er ×1 at 0.0000 0.0000 0.0000; neighbours 2 Sn at 2.90 Å, 6 Ge at 3.09 Å, 12 Mn at 3.35 Å
Mn ×6 at 0.5000 0.0000 0.2336; neighbours 2 Ge at 2.55 Å, 4 Mn at 2.67 Å, 4 Sn at 2.78–2.81 Å, 2 Er at 3.35 Å
Sn ×2 at 0.3333 0.6667 0.5000; neighbours 6 Mn at 2.78 Å, 9 Sn at 3.09–3.40 Å
Sn ×2 at 0.0000 0.0000 0.3348; neighbours 6 Mn at 2.81 Å, 7 Sn at 2.87–3.40 Å, 1 Er at 2.90 Å
Ge ×2 at 0.3333 0.6667 0.0000; neighbours 6 Mn at 2.55 Å, 3 Er at 3.09 Å
Volume 214.6 Å³ per formula unit, formation energy −376 kJ/mol
Same arrangement of atoms: YMn6Sn4Ge2, TbMn6Sn4Ge2, SmMn6Sn4Ge2, DyFe6Sn4Ge2

### TlS3
Space group P-1 (No. 2), 8 atoms in the conventional cell
Cell: a = 4.887 Å, b = 6.344 Å, c = 6.973 Å, α = 105.53 °, β = 91.54 °, γ = 102.09 °
Tl ×2 at 0.1945 0.6634 0.2947; neighbours 9 S at 3.02–3.60 Å
S ×2 at 0.6813 0.8227 0.0608; neighbours 1 S at 1.97 Å, 3 Tl at 3.07–3.58 Å
S ×2 at 0.5460 0.2359 0.1928; neighbours 2 S at 1.97–2.04 Å, 2 Tl at 3.43–3.60 Å
S ×2 at 0.7096 0.8153 0.5895; neighbours 1 S at 2.04 Å, 4 Tl at 3.02–3.46 Å
Volume 101.4 Å³ per formula unit, formation energy −23 kJ/mol

### Pd4B
Space group Pmm2 (No. 25), 5 atoms in the conventional cell
Cell: a = 4.126 Å, b = 5.706 Å, c = 2.825 Å
B ×1 at 0.5000 0.5000 0.7585; neighbours 6 Pd at 2.04–2.11 Å
Pd ×1 at 0.0000 0.5000 0.6380; neighbours 2 B at 2.09 Å, 12 Pd at 2.80–3.07 Å
Pd ×1 at 0.0000 0.0000 0.7466; neighbours 12 Pd at 2.82–2.87 Å
Pd ×2 at 0.5000 0.7655 0.2399; neighbours 2 B at 2.04–2.11 Å, 12 Pd at 2.68–3.07 Å
Volume 66.5 Å³ per formula unit, formation energy −67 kJ/mol